Relaxed crystal structure (computed, machine-learned potential, ±5 kJ/mol per atom)

### H4NF2
Space group P-1 (No. 2), 14 atoms in the conventional cell
Cell: a = 4.973 Å, b = 5.009 Å, c = 8.753 Å, α = 74.74 °, β = 86.33 °, γ = 63.85 °
H ×2 at 0.1531 0.2286 0.6314; neighbours 1 F at 0.95 Å
H ×2 at 0.6290 0.6993 0.7369; neighbours 1 H at 0.74 Å
H ×2 at 0.7163 0.7864 0.7397; neighbours 1 H at 0.74 Å
H ×2 at 0.7998 0.3725 0.4588; neighbours 1 F at 0.94 Å
N ×2 at 0.0788 0.0451 0.9722; neighbours 1 N at 1.10 Å
F ×2 at 0.0348 0.1367 0.6097; neighbours 1 H at 0.95 Å
F ×2 at 0.6921 0.5490 0.3758; neighbours 1 H at 0.94 Å
Volume 94.2 Å³ per formula unit, formation energy -639 kJ/mol


Relaxed crystal structures (±0.05 eV per atom)

### Pr2AgZn
Space group Fm-3m (No. 225), 16 atoms in the conventional cell
Cell: a = 7.384 Å
Pr ×8 at 0.2500 0.7500 0.2500; neighbours 4 Ag at 3.20 Å, 4 Zn at 3.20 Å, 6 Pr at 3.69 Å
Zn ×4 at 0.5000 0.0000 0.0000; neighbours 8 Pr at 3.20 Å
Ag ×4 at 0.0000 0.0000 0.0000; neighbours 8 Pr at 3.20 Å
Volume 100.7 Å³ per formula unit, formation energy -1.07 eV per formula unit
Same arrangement of atoms: Dy2IrZn, Nd2HgTl, Ac2TlIn, La2AgCd

### Li6MnV3P6O24
Space group P2_1 (No. 4), 80 atoms in the conventional cell
Cell: a = 8.322 Å, b = 8.570 Å, c = 11.980 Å, β = 91.44 °
Li ×2 at 0.6889 0.5164 0.9074; neighbours 4 O at 1.94–2.02 Å
Li ×2 at 0.6662 0.0917 0.5623; neighbours 4 O at 1.91–2.01 Å
Li ×2 at 0.5678 0.7847 0.0727; neighbours 4 O at 1.96–2.05 Å
Li ×2 at 0.1873 0.9872 0.4082; neighbours 4 O at 1.93–1.97 Å
Li ×2 at 0.1669 0.4135 0.0592; neighbours 4 O at 1.86–2.02 Å
Li ×2 at 0.0700 0.7102 0.5775; neighbours 4 O at 1.97–2.12 Å
Mn ×2 at 0.0073 0.4716 0.8523; neighbours 6 O at 1.90–2.30 Å
V ×2 at 0.5068 0.0217 0.3542; neighbours 6 O at 1.94–2.11 Å
V ×2 at 0.5038 0.4666 0.1409; neighbours 6 O at 1.89–2.07 Å
V ×2 at 0.0068 0.0327 0.6411; neighbours 6 O at 1.89–2.06 Å
P ×2 at 0.7141 0.2491 0.7612; neighbours 4 O at 1.51–1.54 Å
P ×2 at 0.6348 0.3810 0.4010; neighbours 4 O at 1.51–1.55 Å
P ×2 at 0.6371 0.1096 0.1026; neighbours 4 O at 1.52–1.55 Å
P ×2 at 0.2064 0.2490 0.2575; neighbours 4 O at 1.52–1.55 Å
P ×2 at 0.1355 0.3873 0.5964; neighbours 4 O at 1.52–1.55 Å
P ×2 at 0.1385 0.1228 0.8955; neighbours 4 O at 1.51–1.56 Å
O ×2 at 0.6962 0.8869 0.3519; neighbours 1 P at 1.52 Å, 1 V at 1.96 Å
O ×2 at 0.7002 0.8690 0.8073; neighbours 1 P at 1.52 Å, 1 Li at 1.96 Å, 1 V at 2.01 Å
O ×2 at 0.6950 0.6622 0.6530; neighbours 1 P at 1.53 Å, 1 Li at 1.94 Å, 1 V at 2.07 Å
O ×2 at 0.6877 0.5832 0.0624; neighbours 1 P at 1.56 Å, 2 Li at 1.94–2.00 Å, 1 V at 2.07 Å
O ×2 at 0.6521 0.3580 0.6672; neighbours 1 P at 1.54 Å, 1 V at 1.94 Å, 1 Li at 1.97 Å
O ×2 at 0.6230 0.2023 0.4172; neighbours 1 P at 1.55 Å, 1 V at 1.97 Å, 1 Li at 2.00 Å
O ×2 at 0.6074 0.4207 0.2793; neighbours 1 P at 1.51 Å, 1 V at 1.89 Å
O ×2 at 0.6260 0.9950 0.0022; neighbours 1 P at 1.55 Å, 2 Li at 2.02–2.05 Å, 1 V at 2.02 Å
O ×2 at 0.5793 0.2712 0.0638; neighbours 1 P at 1.53 Å, 1 V at 2.02 Å, 1 Li at 2.02 Å
O ×2 at 0.5679 0.1793 0.8190; neighbours 1 P at 1.54 Å, 1 Li at 1.96 Å, 1 V at 1.98 Å
O ×2 at 0.5205 0.4713 0.4745; neighbours 1 P at 1.52 Å, 1 Li at 1.91 Å, 1 V at 2.11 Å
O ×2 at 0.5149 0.0443 0.1855; neighbours 1 P at 1.54 Å, 1 Li at 2.02 Å, 1 V at 2.03 Å
O ×2 at 0.1944 0.6251 0.3000; neighbours 1 P at 1.51 Å, 1 V at 2.00 Å, 1 Li at 2.01 Å
O ×2 at 0.1921 0.6108 0.8504; neighbours 1 P at 1.52 Å, 1 Mn at 1.95 Å
O ×2 at 0.1892 0.9170 0.5619; neighbours 1 P at 1.55 Å, 2 Li at 1.94–2.04 Å, 1 V at 2.06 Å
O ×2 at 0.1873 0.8386 0.1497; neighbours 1 P at 1.53 Å, 1 Li at 1.97 Å, 1 Mn at 1.98 Å
O ×2 at 0.1442 0.1370 0.1648; neighbours 1 P at 1.55 Å, 1 Mn at 1.90 Å, 1 Li at 1.95 Å
O ×2 at 0.1317 0.3029 0.9137; neighbours 1 P at 1.56 Å, 1 Mn at 1.91 Å, 1 Li at 2.00 Å
O ×2 at 0.1343 0.5013 0.4954; neighbours 1 P at 1.55 Å, 2 Li at 1.97–2.12 Å, 1 V at 2.01 Å
O ×2 at 0.1241 0.0909 0.7714; neighbours 1 P at 1.51 Å, 1 V at 1.89 Å
O ×2 at 0.0776 0.2259 0.5572; neighbours 1 P at 1.53 Å, 1 Li at 2.01 Å, 1 V at 2.03 Å
O ×2 at 0.0594 0.3221 0.3125; neighbours 1 P at 1.54 Å, 1 V at 1.97 Å, 1 Li at 1.97 Å
O ×2 at 0.0183 0.0332 0.9626; neighbours 1 P at 1.51 Å, 1 Li at 1.86 Å, 1 Mn at 2.30 Å
O ×2 at 0.0117 0.4568 0.6753; neighbours 1 P at 1.54 Å, 1 Li at 1.93 Å, 1 Mn at 2.12 Å
Volume 427.1 Å³ per formula unit, formation energy -104.15 eV per formula unit

### Ho3Hg
Space group Pm-3m (No. 221), 4 atoms in the conventional cell
Cell: a = 4.707 Å
Ho ×3 at 0.0000 0.5000 0.5000; neighbours 14 Ho at 3.33–4.71 Å, 4 Hg at 3.33 Å
Hg ×1 at 0.0000 0.0000 0.0000; neighbours 12 Ho at 3.33 Å
Volume 104.3 Å³ per formula unit, formation energy -1.03 eV per formula unit
Same arrangement of atoms: Cs3Pt, Pr3Pb, MgNp3, YbPa3

### Be2H3BO5
Space group P2_1 (No. 4), 22 atoms in the conventional cell
Cell: a = 4.412 Å, b = 10.585 Å, c = 4.421 Å, β = 119.88 °
Be ×2 at 0.5113 0.2008 0.5262; neighbours 4 O at 1.61–1.66 Å
Be ×2 at 0.8416 0.3032 0.1924; neighbours 4 O at 1.60–1.64 Å
B ×2 at 0.1759 0.2487 0.8594; neighbours 3 O at 1.37 Å
H ×2 at 0.7647 0.0069 0.6380; neighbours 1 O at 1.01 Å
H ×2 at 0.3921 0.0050 0.6375; neighbours 1 O at 1.01 Å
H ×2 at 0.7211 0.4858 0.9572; neighbours 1 O at 0.97 Å
O ×2 at 0.1755 0.2473 0.1685; neighbours 1 B at 1.37 Å, 2 Be at 1.61–1.64 Å
O ×2 at 0.8667 0.2507 0.5505; neighbours 1 B at 1.37 Å, 2 Be at 1.61–1.63 Å
O ×2 at 0.4849 0.2486 0.8585; neighbours 1 B at 1.37 Å, 2 Be at 1.61–1.64 Å
O ×2 at 0.8386 0.4544 0.1947; neighbours 1 H at 0.97 Å, 1 Be at 1.60 Å
O ×2 at 0.5231 0.0440 0.5290; neighbours 2 H at 1.01 Å, 1 Be at 1.66 Å
Volume 89.5 Å³ per formula unit, formation energy -24.79 eV per formula unit